# Crystal structures (computed, from a machine-learned potential, ±1.2 kcal/mol per atom)

### Ba2Tm2Al3Si5N11O3
Space group P3m1 (No. 156), 26 atoms in the conventional cell
Cell: a = 6.636 Å, c = 10.443 Å
Ba ×1 at 0.0000 0.0000 0.2206
Ba ×1 at 0.3333 0.6667 0.6058
Tm ×1 at 0.0000 0.0000 0.6316
Tm ×1 at 0.3333 0.6667 0.0176
Al ×3 at 0.8398 0.1602 0.9595
Si ×1 at 0.6667 0.3333 0.2274
Si ×1 at 0.6667 0.3333 0.5796
Si ×3 at 0.9883 0.4941 0.3846
N ×3 at 0.1906 0.8094 0.3861
N ×3 at 0.1846 0.5923 0.8240
N ×3 at 0.1417 0.8583 0.0128
N ×1 at 0.6667 0.3333 0.8891
N ×1 at 0.6667 0.3333 0.7397
O ×3 at 0.7347 0.8674 0.5099
Volume 398.3 Å³ per formula unit, formation energy -98 kcal/mol

---

### Ta4Te3N2
Space group Pnma (No. 62), 36 atoms in the conventional cell
Cell: a = 5.670 Å, b = 10.409 Å, c = 12.141 Å
Ta ×4 at 0.6119 0.7500 0.8392
Ta ×4 at 0.6487 0.7500 0.5575
Ta ×8 at 0.7465 0.9600 0.0144
Te ×4 at 0.8685 0.7500 0.1400
Te ×8 at 0.5415 0.0490 0.3128
N ×8 at 0.5584 0.1215 0.0507
Volume 179.2 Å³ per formula unit, formation energy -98 kcal/mol

---

### NiPt2Ge
Space group Fmmm (No. 69), 32 atoms in the conventional cell
Cell: a = 7.295 Å, b = 7.654 Å, c = 7.824 Å
Ni ×8 at 0.5000 0.2987 0.5000
Ge ×8 at 0.0000 0.0000 0.2654
Pt ×8 at 0.6984 0.0000 0.5000
Pt ×8 at 0.7500 0.7500 0.2500
Volume 54.6 Å³ per formula unit, formation energy -32 kcal/mol

---

### Ho2ZnTl
Space group Fm-3m (No. 225), 16 atoms in the conventional cell
Cell: a = 7.288 Å
Ho ×8 at 0.7500 0.7500 0.2500
Tl ×4 at 0.5000 0.0000 0.5000
Zn ×4 at 0.5000 0.0000 0.0000
Volume 96.8 Å³ per formula unit, formation energy -40 kcal/mol
Same arrangement of atoms: Ho2CdHg, LiBePd2, Eu2AgSn, LiDy2Tc

---

### Na3FeSe3
Space group P2_1/c (No. 14), 28 atoms in the conventional cell
Cell: a = 7.388 Å, b = 7.115 Å, c = 14.911 Å, β = 119.40 °
Na ×4 at 0.8821 0.0116 0.0958
Na ×4 at 0.5053 0.0120 0.7782
Na ×4 at 0.9483 0.5113 0.1119
Fe ×4 at 0.5007 0.6325 0.9224
Se ×4 at 0.8024 0.2290 0.7282
Se ×4 at 0.5107 0.2924 0.9250
Se ×4 at 0.8028 0.7508 0.9258
Volume 170.7 Å³ per formula unit, formation energy -160 kcal/mol

---

### KZnSi3C12H33
Space group P2_1/c (No. 14), 200 atoms in the conventional cell
Cell: a = 10.819 Å, b = 18.479 Å, c = 10.862 Å, β = 113.62 °
K ×4 at 0.4141 0.3753 0.6855
Zn ×4 at 0.4212 0.6256 0.8611
Si ×4 at 0.2921 0.5588 0.5626
Si ×4 at 0.1851 0.6202 0.9763
Si ×4 at 0.7033 0.6956 0.9358
H ×4 at 0.3404 0.4977 0.7822
H ×4 at 0.4917 0.5166 0.7582
H ×4 at 0.1515 0.4467 0.4901
H ×4 at 0.1430 0.4972 0.3502
H ×4 at 0.2846 0.4433 0.4340
H ×4 at 0.1853 0.6738 0.5896
H ×4 at 0.0874 0.6318 0.4350
H ×4 at 0.0837 0.5986 0.5859
H ×4 at 0.4113 0.6723 0.0811
H ×4 at 0.4157 0.5748 0.0792
H ×4 at 0.1081 0.6879 0.7609
H ×4 at 0.9935 0.7010 0.8373
H ×4 at 0.1487 0.7476 0.8979
H ×4 at 0.1776 0.6791 0.1808
H ×4 at 0.0302 0.6273 0.0975
H ×4 at 0.1826 0.5837 0.1956
H ×4 at 0.1729 0.4864 0.9591
H ×4 at 0.0108 0.5240 0.8772
H ×4 at 0.1255 0.5254 0.7984
H ×4 at 0.4849 0.7585 0.8930
H ×4 at 0.4948 0.7305 0.7389
H ×4 at 0.7425 0.6529 0.7388
H ×4 at 0.8568 0.6104 0.8851
H ×4 at 0.6873 0.5810 0.8107
H ×4 at 0.3521 0.6235 0.3928
H ×4 at 0.4643 0.6474 0.5586
H ×4 at 0.4817 0.5625 0.4913
H ×4 at 0.9300 0.7525 0.0358
H ×4 at 0.8323 0.7996 0.8895
H ×4 at 0.8093 0.8138 0.0410
H ×4 at 0.6746 0.6069 0.0962
H ×4 at 0.6935 0.6976 0.1567
H ×4 at 0.8369 0.6473 0.1675
C ×4 at 0.3901 0.5362 0.7400
C ×4 at 0.4087 0.6028 0.4941
C ×4 at 0.2117 0.4791 0.4500
C ×4 at 0.1492 0.6216 0.5412
C ×4 at 0.3684 0.6235 0.0216
C ×4 at 0.1004 0.6960 0.8572
C ×4 at 0.1392 0.6287 0.1260
C ×4 at 0.1168 0.5309 0.8947
C ×4 at 0.5235 0.7172 0.8452
C ×4 at 0.7527 0.6285 0.8342
C ×4 at 0.8283 0.7729 0.9777
C ×4 at 0.7304 0.6573 0.1056
Volume 497.4 Å³ per formula unit, formation energy -234 kcal/mol

---

### CoSbP2O8
Space group P2_1/m (No. 11), 48 atoms in the conventional cell
Cell: a = 9.711 Å, b = 5.841 Å, c = 10.965 Å, β = 115.48 °
Co ×2 at 0.8203 0.2500 0.2538
Co ×2 at 0.2901 0.2500 0.1901
Sb ×2 at 0.5803 0.7500 0.2720
Sb ×2 at 0.1083 0.7500 0.2867
P ×2 at 0.2150 0.7500 0.0624
P ×2 at 0.7222 0.7500 0.1023
P ×2 at 0.6071 0.2500 0.4082
P ×2 at 0.1384 0.2500 0.4132
O ×2 at 0.3675 0.2500 0.0461
O ×2 at 0.8549 0.2500 0.0883
O ×2 at 0.3932 0.7500 0.1097
O ×2 at 0.8920 0.7500 0.1426
O ×2 at 0.2535 0.2500 0.3569
O ×2 at 0.7614 0.2500 0.4072
O ×2 at 0.3931 0.7500 0.4575
O ×2 at 0.7771 0.7500 0.4290
O ×4 at 0.1719 0.9562 0.1265
O ×4 at 0.6772 0.9495 0.1772
O ×4 at 0.5089 0.0400 0.3181
O ×4 at 0.0272 0.0438 0.3650
Volume 140.4 Å³ per formula unit, formation energy -559 kcal/mol

---

### SrCaHfVO6
Space group P1 (No. 1), 10 atoms in the conventional cell
Cell: a = 5.523 Å, b = 5.525 Å, c = 5.526 Å, α = 119.07 °, β = 91.59 °, γ = 118.99 °
Sr ×1 at 0.7519 0.5070 0.2585
Ca ×1 at 0.2522 0.4850 0.7337
Hf ×1 at 0.0042 0.0007 0.0044
V ×1 at 0.5025 0.0041 0.5062
O ×1 at 0.7301 0.0601 0.7987
O ×1 at 0.2649 0.9134 0.1753
O ×1 at 0.7945 0.0164 0.3055
O ×1 at 0.2169 0.0136 0.7067
O ×1 at 0.2878 0.5103 0.3018
O ×1 at 0.6951 0.4894 0.7092
Volume 121.0 Å³ per formula unit, formation energy -763 kcal/mol